Relaxed crystal structures (calculated, machine-learned potential, ±0.03 eV/atom)

NaSr2MnO6
Space group P1 (No. 1), 10 atoms in the conventional cell
Cell: a = 5.481 Å, b = 5.607 Å, c = 5.632 Å, α = 118.86 °, β = 118.31 °, γ = 91.49 °
Na ×1 at 0.4875 0.4906 0.0002; neighbours 6 O at 2.16–2.30 Å
Sr ×1 at 0.2517 0.7461 0.5037; neighbours 12 O at 2.46–3.36 Å
Sr ×1 at 0.7481 0.2404 0.4975; neighbours 12 O at 2.47–3.34 Å
Mn ×1 at 0.0004 0.9602 0.9994; neighbours 6 O at 1.66–2.01 Å
O ×1 at 0.7981 0.7300 0.9952; neighbours 1 Mn at 1.66 Å, 1 Na at 2.16 Å, 4 Sr at 2.70–3.04 Å
O ×1 at 0.1374 0.2985 0.0035; neighbours 1 Mn at 2.01 Å, 1 Na at 2.19 Å, 4 Sr at 2.46–3.36 Å
O ×1 at 0.2899 0.8369 0.9997; neighbours 1 Mn at 1.75 Å, 1 Na at 2.25 Å, 4 Sr at 2.48–3.22 Å
O ×1 at 0.7507 0.1973 0.0012; neighbours 1 Mn at 1.93 Å, 1 Na at 2.22 Å, 4 Sr at 2.69–2.97 Å
O ×1 at 0.2377 0.2170 0.4414; neighbours 1 Mn at 1.83 Å, 1 Na at 2.30 Å, 4 Sr at 2.65–2.85 Å
O ×1 at 0.7985 0.7831 0.5583; neighbours 1 Mn at 1.83 Å, 1 Na at 2.30 Å, 4 Sr at 2.65–2.88 Å
Volume 125.9 Å³ per formula unit, formation energy −1.987 eV/atom

---

NaTbMn4O12
Space group P1 (No. 1), 18 atoms in the conventional cell
Cell: a = 5.611 Å, b = 5.757 Å, c = 6.617 Å, α = 89.55 °, β = 87.33 °, γ = 82.00 °
Na ×1 at 0.4553 0.4597 0.5761; neighbours 8 O at 2.27–2.90 Å
Tb ×1 at 0.9701 0.9775 0.9417; neighbours 8 O at 2.22–2.36 Å
Mn ×1 at 0.4609 0.8841 0.2677; neighbours 4 O at 1.60–1.73 Å
Mn ×1 at 0.4799 0.9866 0.7485; neighbours 6 O at 1.74–2.34 Å
Mn ×1 at 0.0777 0.4567 0.2285; neighbours 6 O at 1.57–2.64 Å
Mn ×1 at 0.9464 0.4729 0.7490; neighbours 5 O at 1.77–1.95 Å
O ×1 at 0.6288 0.6443 0.3157; neighbours 2 Mn at 1.60–2.64 Å, 1 Na at 2.27 Å
O ×1 at 0.7664 0.7847 0.7112; neighbours 2 Mn at 1.86–1.95 Å, 1 Tb at 2.33 Å, 1 Na at 2.90 Å
O ×1 at 0.3504 0.3731 0.1692; neighbours 1 Mn at 1.57 Å, 1 Na at 2.85 Å
O ×1 at 0.2024 0.2310 0.8098; neighbours 2 Mn at 1.91–1.98 Å, 1 Tb at 2.23 Å, 1 Na at 2.53 Å
O ×1 at 0.9326 0.2235 0.2109; neighbours 1 Mn at 1.67 Å, 1 Tb at 2.27 Å
O ×1 at 0.7412 0.2665 0.7724; neighbours 2 Mn at 1.77–2.34 Å, 1 Na at 2.27 Å, 1 Tb at 2.28 Å
O ×1 at 0.1839 0.8196 0.2214; neighbours 2 Mn at 1.69–2.25 Å, 1 Tb at 2.36 Å
O ×1 at 0.2830 0.7794 0.7722; neighbours 1 Mn at 1.74 Å, 1 Tb at 2.22 Å, 1 Na at 2.33 Å
O ×1 at 0.4589 0.0664 0.4720; neighbours 2 Mn at 1.72–1.89 Å, 1 Na at 2.37 Å
O ×1 at 0.5644 0.9851 0.0370; neighbours 2 Mn at 1.73–1.99 Å, 1 Tb at 2.33 Å
O ×1 at 0.0530 0.4959 0.4875; neighbours 2 Mn at 1.73–1.81 Å, 1 Na at 2.34 Å
O ×1 at 0.9446 0.5931 0.0093; neighbours 2 Mn at 1.79–1.86 Å, 1 Tb at 2.28 Å
Volume 211.4 Å³ per formula unit, formation energy −1.671 eV/atom

---

NaTbMnWO6
Space group P2_1 (No. 4), 20 atoms in the conventional cell
Cell: a = 5.394 Å, b = 5.568 Å, c = 7.889 Å, β = 90.30 °
Na ×2 at 0.7487 0.3073 0.9988; neighbours 8 O at 2.30–2.94 Å
Tb ×2 at 0.7345 0.2117 0.4999; neighbours 8 O at 2.26–2.54 Å
Mn ×2 at 0.2498 0.2641 0.7555; neighbours 6 O at 2.12–2.24 Å
W ×2 at 0.2372 0.2743 0.2391; neighbours 6 O at 1.82–2.09 Å
O ×2 at 0.9105 0.0783 0.7833; neighbours 1 W at 1.88 Å, 1 Mn at 2.12 Å, 2 Na at 2.30–2.93 Å, 1 Tb at 2.54 Å
O ×2 at 0.5303 0.4674 0.3179; neighbours 1 W at 2.01 Å, 1 Mn at 2.12 Å, 2 Tb at 2.30–2.45 Å, 1 Na at 2.92 Å
O ×2 at 0.9425 0.1072 0.2234; neighbours 1 W at 1.85 Å, 1 Mn at 2.18 Å, 2 Na at 2.34–2.94 Å, 1 Tb at 2.53 Å
O ×2 at 0.4340 0.0021 0.3186; neighbours 1 W at 1.95 Å, 1 Mn at 2.24 Å, 2 Tb at 2.35–2.45 Å, 1 Na at 2.90 Å
O ×2 at 0.6697 0.7383 0.9807; neighbours 1 W at 1.82 Å, 1 Mn at 2.13 Å, 2 Na at 2.30–2.44 Å
O ×2 at 0.8592 0.8137 0.5065; neighbours 1 W at 2.09 Å, 1 Mn at 2.16 Å, 2 Tb at 2.26–2.32 Å
Volume 118.5 Å³ per formula unit, formation energy −2.714 eV/atom